Crystal structures (calculated, ±5 kJ/mol per atom)

Mg8Mn3O11
Space group R-3m (No. 166), 66 atoms in the conventional cell
Cell: a = 3.001 Å, c = 81.429 Å
Mg ×6 at 0.0000 0.0000 0.8643
Mg ×6 at 0.3333 0.6667 0.8938
Mg ×6 at 0.3333 0.6667 0.7110
Mg ×6 at 0.0000 0.0000 0.6814
Mn ×3 at 0.6667 0.3333 0.8333
Mn ×6 at 0.0000 0.0000 0.5914
O ×3 at 0.3333 0.6667 0.6667
O ×6 at 0.0000 0.0000 0.9084
O ×6 at 0.6667 0.3333 0.8790
O ×6 at 0.0000 0.0000 0.8169
O ×6 at 0.0000 0.0000 0.7255
O ×6 at 0.6667 0.3333 0.6962
Volume 211.8 Å³ per formula unit, formation energy -5982 kJ/mol

Ni3Ta2Se8
Space group Pbam (No. 55), 26 atoms in the conventional cell
Cell: a = 10.527 Å, b = 14.738 Å, c = 3.454 Å
Ta ×4 at 0.7969 0.8801 0.0000
Ni ×2 at 0.0000 0.0000 0.5000
Ni ×4 at 0.6329 0.7780 0.5000
Se ×4 at 0.7784 0.0096 0.5000
Se ×4 at 0.9736 0.8436 0.5000
Se ×4 at 0.7547 0.7121 0.0000
Se ×4 at 0.5556 0.8729 0.0000
Volume 267.9 Å³ per formula unit, formation energy -873 kJ/mol

FeTiV4O12
Space group C2 (No. 5), 36 atoms in the conventional cell
Cell: a = 10.534 Å, b = 8.842 Å, c = 5.500 Å, β = 110.38 °
Ti ×2 at 0.5000 0.5571 0.5000
V ×4 at 0.2865 0.0963 0.9614
V ×4 at 0.2851 0.8838 0.4318
Fe ×2 at 0.5000 0.4030 0.0000
O ×4 at 0.1115 0.0724 0.8671
O ×4 at 0.3172 0.2874 0.9289
O ×4 at 0.1032 0.9211 0.3971
O ×4 at 0.3404 0.9969 0.7573
O ×4 at 0.3569 0.0317 0.2741
O ×4 at 0.3766 0.7305 0.5428
Volume 240.1 Å³ per formula unit, formation energy -4157 kJ/mol

Mg6CeHfO8
Space group P4mm (No. 99), 16 atoms in the conventional cell
Cell: a = 4.139 Å, c = 10.930 Å
Ce ×1 at 0.0000 0.0000 0.0568
Hf ×1 at 0.5000 0.5000 0.9266
Mg ×1 at 0.0000 0.0000 0.5217
Mg ×1 at 0.5000 0.5000 0.5155
Mg ×2 at 0.0000 0.5000 0.3214
Mg ×2 at 0.0000 0.5000 0.7142
O ×1 at 0.0000 0.0000 0.2939
O ×1 at 0.0000 0.0000 0.7033
O ×1 at 0.5000 0.5000 0.3324
O ×1 at 0.5000 0.5000 0.7211
O ×2 at 0.0000 0.5000 0.9130
O ×2 at 0.0000 0.5000 0.5158
Volume 187.2 Å³ per formula unit, formation energy -4497 kJ/mol

NaY2In
Space group Fm-3m (No. 225), 16 atoms in the conventional cell
Cell: a = 7.572 Å
Na ×4 at 0.0000 0.0000 0.5000
Y ×8 at 0.2500 0.7500 0.7500
In ×4 at 0.0000 0.0000 0.0000
Volume 108.6 Å³ per formula unit, formation energy -80 kJ/mol
Same arrangement of atoms: ZrRh2Zn, LiCoAl2, CoRh2Ga, ScNbTc2

Mg6WZn
Space group Amm2 (No. 38), 16 atoms in the conventional cell
Cell: a = 4.824 Å, b = 6.099 Å, c = 10.512 Å
Mg ×4 at 0.5000 0.2635 0.0911
Mg ×2 at 0.5000 0.5000 0.8357
Mg ×4 at 0.0000 0.2429 0.9160
Mg ×2 at 0.0000 0.5000 0.6669
Zn ×2 at 0.5000 0.5000 0.3147
W ×2 at 0.0000 0.5000 0.1684
Volume 154.6 Å³ per formula unit, formation energy 221 kJ/mol

CeAu4Si2
Space group Cmmm (No. 65), 14 atoms in the conventional cell
Cell: a = 4.294 Å, b = 13.723 Å, c = 4.306 Å
Ce ×2 at 0.5000 0.5000 0.5000
Si ×4 at 0.5000 0.0857 0.0000
Au ×4 at 0.0000 0.1771 0.0000
Au ×4 at 0.0000 0.3236 0.5000
Volume 126.9 Å³ per formula unit, formation energy -318 kJ/mol

Ho2Te3
Space group R3m (No. 160), 15 atoms in the conventional cell
Cell: a = 4.331 Å, c = 31.422 Å
Ho ×3 at 0.6667 0.3333 0.6345
Ho ×3 at 0.0000 0.0000 0.4296
Te ×3 at 0.6667 0.3333 0.4789
Te ×3 at 0.3333 0.6667 0.5854
Te ×3 at 0.3333 0.6667 0.3655
Volume 170.2 Å³ per formula unit, formation energy -757 kJ/mol

Crystal structure (±0.05 eV/atom)

### Mg14NiCd
Space group Amm2 (No. 38), 32 atoms in the conventional cell
Cell: a = 9.963 Å, b = 6.314 Å, c = 10.759 Å
Mg ×2 at 0.5000 0.5000 0.8345
Mg ×2 at 0.5000 0.0000 0.8358
Mg ×4 at 0.0000 0.2520 0.5986
Mg ×4 at 0.5000 0.2521 0.5814
Mg ×8 at 0.2280 0.2405 0.4115
Mg ×4 at 0.2432 0.5000 0.6682
Mg ×4 at 0.2523 0.0000 0.6656
Cd ×2 at 0.0000 0.0000 0.8355
Ni ×2 at 0.0000 0.5000 0.8208
Volume 338.4 Å³ per formula unit, formation energy 0.010 eV/atom